# Crystal structures of SrAl2Si2O8 (computed, machine-learned potential, ±8 kJ/mol)

A) C2/c, 174.0 Å³ per formula unit, relative energy 1.1 kJ/mol
   Sr: 9 O at 2.43–3.25 Å
   Al: 4 O at 1.72–1.76 Å
   Si: 4 O at 1.60–1.64 Å
   O: 1 Si at 1.60–1.64 Å, 1 Al at 1.72–1.76 Å, 1 to 2 Sr at 2.43–3.25 Å

B) C2/c, 204.2 Å³ per formula unit, relative energy 735.1 kJ/mol
   Sr: 6 O at 2.26–2.90 Å
   Al: 4 O at 1.71–1.85 Å
   Si: 3 to 4 O at 1.55–1.72 Å
   O: 0 to 1 Si at 1.55–1.72 Å, 0 to 2 Al at 1.71–1.85 Å, 0 to 1 Sr at 2.26–2.90 Å, 0 to 1 O at 1.48 Å

C) P1, 205.6 Å³ per formula unit, relative energy 669.6 kJ/mol
   Sr: 6 to 7 O at 2.35–2.89 Å
   Al: 4 O at 1.70–1.84 Å
   Si: 3 to 4 O at 1.56–1.71 Å
   O: 0 to 1 Si at 1.56–1.71 Å, 0 to 2 Al at 1.70–1.84 Å, 0 to 2 Sr at 2.35–2.89 Å, 0 to 1 O at 1.48 Å

D) P-3c1, 175.8 Å³ per formula unit, relative energy 0.0 kJ/mol
   Sr: 6 O at 2.58 Å
   Al: 4 O at 1.70–1.76 Å
   Si: 4 O at 1.58–1.63 Å
   O: 1 Si at 1.58–1.63 Å, 1 Al at 1.70–1.76 Å, 0 to 1 Sr at 2.58 Å

* * *

# Crystal structures of SrAl4O7 (±7 meV/atom)

1) C2/c, 155.5 Å³ per formula unit, relative energy 0 meV/atom; a = 13.014 Å, b = 8.999 Å, c = 5.531 Å, β = 106.2 °
   Sr (0.500, 0.311, 0.750): 7 O at 2.51–2.79 Å
   Al (0.621, 0.940, 0.765): 4 O at 1.72–1.80 Å
   Al (0.168, 0.087, 0.794): 4 O at 1.73–1.79 Å
   O (0.690, 0.945, 0.097): 3 Al at 1.79 Å
   O (0.625, 0.759, 0.669): 2 Al at 1.72 Å, 1 Sr at 2.51 Å
   O (0.119, 0.038, 0.045): 2 Al at 1.74 Å, 2 Sr at 2.55–2.79 Å
   O (0.500, 0.974, 0.250): 2 Al at 1.74 Å, 1 Sr at 2.57 Å
2) Cmme, 145.3 Å³ per formula unit, relative energy 136 meV/atom; a = 9.101 Å, b = 13.385 Å, c = 4.772 Å
   Sr (0.750, 0.750, 0.000): 10 O at 2.74–3.05 Å
   Al (0.500, 0.369, 0.558): 4 O at 1.70–1.75 Å
   Al (0.750, 0.500, 0.500): 4 O at 1.75 Å
   Al (0.500, 0.500, 0.000): 6 O at 1.84–2.04 Å
   O (0.143, 0.570, 0.734): 3 Al at 1.75–2.04 Å, 1 Sr at 2.90 Å
   O (0.500, 0.617, 0.797): 2 Al at 1.71–1.84 Å, 2 Sr at 3.05 Å
   O (0.500, 0.750, 0.319): 2 Al at 1.70 Å, 2 Sr at 2.74 Å

* * *

# Crystal structures of SrAlO2F4

a) Cc, 118.0 Å³ per formula unit, energy above the lowest 0 meV/atom
   Sr: 6 to 7 F at 2.33–2.62 Å, 1 to 2 O at 2.68–3.33 Å
   Al: 4 F at 1.72–1.83 Å, 2 O at 1.87–1.93 Å
   O: 1 O at 1.21–1.57 Å, 0 to 2 Al at 1.87–1.93 Å, 0 to 1 Sr at 2.68–3.33 Å
   F: 1 Al at 1.72–1.83 Å, 1 to 2 Sr at 2.33–2.62 Å

b) P2_1/c, 114.6 Å³ per formula unit, energy above the lowest 307 meV/atom
   Sr: 6 F at 2.38–2.54 Å, 3 O at 2.83–2.97 Å
   Al: 4 F at 1.73–1.84 Å, 2 O at 1.88–1.91 Å
   O: 0 to 1 O at 1.57 Å, 0 to 2 Al at 1.88–1.91 Å, 1 to 2 Sr at 2.83–2.97 Å
   F: 1 Al at 1.73–1.84 Å, 1 to 2 Sr at 2.38–2.54 Å